# Relaxed crystal structures (computed, ±3 kJ/mol per atom)

### LiAlSiO4
Space group Pna2_1 (No. 33), 28 atoms in the conventional cell
Cell: a = 9.926 Å, b = 6.561 Å, c = 4.905 Å
Li ×4 at 0.1477 0.4876 0.2561; neighbours 4 O at 1.98–2.07 Å
Al ×4 at 0.8272 0.0117 0.7517; neighbours 4 O at 1.75–1.77 Å
Si ×4 at 0.9077 0.7756 0.2508; neighbours 4 O at 1.62 Å
O ×4 at 0.3306 0.5384 0.4017; neighbours 1 Si at 1.62 Å, 1 Al at 1.75 Å, 1 Li at 1.98 Å
O ×4 at 0.8786 0.7924 0.9257; neighbours 1 Si at 1.62 Å, 1 Al at 1.75 Å, 1 Li at 2.03 Å
O ×4 at 0.9322 0.2246 0.8117; neighbours 1 Si at 1.62 Å, 1 Al at 1.77 Å, 1 Li at 2.07 Å
O ×4 at 0.6612 0.0652 0.8567; neighbours 1 Si at 1.63 Å, 1 Al at 1.76 Å, 1 Li at 1.99 Å
Volume 79.9 Å³ per formula unit, formation energy -2135 kJ/mol

### LiAlSi2O6
Space group C222 (No. 21), 20 atoms in the conventional cell
Cell: a = 5.229 Å, b = 9.042 Å, c = 5.447 Å
Li ×2 at 0.0000 0.0000 0.5000; neighbours 4 O at 1.95 Å
Al ×2 at 0.0000 0.5000 0.5000; neighbours 4 O at 1.74 Å
Si ×4 at 0.7500 0.2500 0.1684; neighbours 4 O at 1.61 Å
O ×4 at 0.0000 0.7714 0.0000; neighbours 2 Si at 1.61 Å
O ×8 at 0.7793 0.6046 0.6635; neighbours 1 Si at 1.61 Å, 1 Al at 1.74 Å, 1 Li at 1.95 Å
Volume 128.8 Å³ per formula unit, formation energy -3071 kJ/mol

### Li5AlSi2O8
Space group C2 (No. 5), 32 atoms in the conventional cell
Cell: a = 7.176 Å, b = 7.202 Å, c = 6.208 Å, β = 90.13 °
Li ×2 at 0.5000 0.8290 0.5000; neighbours 4 O at 1.93–2.01 Å
Li ×2 at 0.5000 0.1960 0.0000; neighbours 4 O at 1.83–2.05 Å
Li ×2 at 0.5000 0.1841 0.5000; neighbours 4 O at 1.90–1.94 Å
Li ×4 at 0.1922 0.9782 0.2607; neighbours 4 O at 1.87–2.32 Å
Al ×2 at 0.5000 0.8254 0.0000; neighbours 4 O at 1.75–1.77 Å
Si ×4 at 0.8242 0.9963 0.2535; neighbours 4 O at 1.59–1.67 Å
O ×4 at 0.4506 0.6899 0.2258; neighbours 1 Si at 1.67 Å, 1 Al at 1.75 Å, 2 Li at 2.01–2.32 Å
O ×4 at 0.4728 0.3311 0.2484; neighbours 1 Si at 1.60 Å, 3 Li at 1.83–1.90 Å
O ×4 at 0.7002 0.0051 0.4661; neighbours 1 Si at 1.59 Å, 3 Li at 1.87–1.94 Å
O ×4 at 0.6863 0.9821 0.0377; neighbours 1 Si at 1.67 Å, 1 Al at 1.77 Å, 2 Li at 2.05 Å
Volume 160.4 Å³ per formula unit, formation energy -4503 kJ/mol

### LiAlSi2O6
Space group C2/c (No. 15), 40 atoms in the conventional cell
Cell: a = 9.454 Å, b = 8.345 Å, c = 5.201 Å, β = 110.40 °
Li ×4 at 0.5000 0.7722 0.7500; neighbours 6 O at 2.07–2.27 Å
Al ×4 at 0.5000 0.4074 0.7500; neighbours 6 O at 1.81–1.98 Å
Si ×8 at 0.2939 0.0937 0.7584; neighbours 4 O at 1.58–1.64 Å
O ×8 at 0.1093 0.0831 0.6418; neighbours 1 Si at 1.64 Å, 2 Al at 1.94–1.98 Å, 1 Li at 2.07 Å
O ×8 at 0.3646 0.2680 0.7997; neighbours 1 Si at 1.58 Å, 1 Al at 1.81 Å, 1 Li at 2.27 Å
O ×8 at 0.3564 0.9839 0.5638; neighbours 2 Si at 1.62 Å, 1 Li at 2.23 Å
Volume 96.1 Å³ per formula unit, formation energy -3078 kJ/mol